## Relaxed crystal structures (calculated, ±5 kJ/mol per atom)

Mg2ScMo3S8
Space group R-3m (No. 166), 42 atoms in the conventional cell
Cell: a = 7.379 Å, c = 18.014 Å
Mg ×6 at 0.3333 0.6667 0.5428; neighbours 4 S at 2.41–2.44 Å
Sc ×3 at 0.3333 0.6667 0.1667; neighbours 6 S at 2.55 Å
Mo ×9 at 0.1667 0.3333 0.3333; neighbours 6 S at 2.50 Å
S ×6 at 0.3333 0.6667 0.4074; neighbours 1 Mg at 2.44 Å, 3 Mo at 2.51 Å
S ×18 at 0.1771 0.3542 0.0782; neighbours 1 Mg at 2.41 Å, 2 Mo at 2.50 Å, 1 Sc at 2.55 Å
Volume 283.1 Å³ per formula unit, formation energy -1488 kJ/mol
Same arrangement of atoms: Mg2Co3MnS8, Li2Cu3MnO8, Mg2Dy3WS8, Mg2NiMn3S8

VH4P2NO7
Space group P2_1/c (No. 14), 60 atoms in the conventional cell
Cell: a = 7.427 Å, b = 10.083 Å, c = 8.226 Å, β = 106.05 °
V ×4 at 0.7379 0.8966 0.7589; neighbours 6 O at 1.94–2.06 Å
P ×4 at 0.6339 0.5968 0.8296; neighbours 4 O at 1.50–1.60 Å
P ×4 at 0.9387 0.6321 0.6876; neighbours 4 O at 1.50–1.61 Å
H ×4 at 0.1858 0.8012 0.8649; neighbours 1 N at 1.03 Å
H ×4 at 0.2978 0.8734 0.0485; neighbours 1 N at 1.02 Å
H ×4 at 0.3878 0.7371 0.9906; neighbours 1 N at 1.02 Å
H ×4 at 0.3928 0.8789 0.8880; neighbours 1 N at 1.03 Å
N ×4 at 0.3152 0.8216 0.9475; neighbours 4 H at 1.02 Å
O ×4 at 0.6456 0.9080 0.5141; neighbours 1 P at 1.50 Å, 1 V at 1.94 Å
O ×4 at 0.8197 0.8925 0.0099; neighbours 1 P at 1.50 Å, 1 V at 1.98 Å
O ×4 at 0.5019 0.9971 0.7750; neighbours 1 P at 1.51 Å, 1 V at 2.06 Å
O ×4 at 0.9547 0.7774 0.7390; neighbours 1 P at 1.52 Å, 1 V at 2.05 Å
O ×4 at 0.8680 0.0707 0.7722; neighbours 1 P at 1.51 Å, 1 V at 1.99 Å
O ×4 at 0.5887 0.7355 0.7571; neighbours 1 P at 1.52 Å, 1 V at 1.96 Å
O ×4 at 0.8357 0.5572 0.8099; neighbours 2 P at 1.60 Å
Volume 148.0 Å³ per formula unit, formation energy -2737 kJ/mol